Reactions of solids, 0 K (calculated)

2 Na2O + HfBr4 -> 4 NaBr + HfO2
Formation energies (kcal/mol): Na2O -98.94; HfBr4 -169.38; NaBr -84.87; HfO2 -268.22.
ΔE = 4×(-84.87) + 1×(-268.22) − 2×(-98.94) − 1×(-169.38) ≈ -240 ± 4 kcal/mol

CaO + SrCl2 -> CaCl2 + SrO
Formation energies (kcal/mol): CaO -152; SrCl2 -200; CaCl2 -191; SrO -142.
ΔE = 1×(-191) + 1×(-142) − 1×(-152) − 1×(-200) = 19 ± 1.9 kcal/mol

GaCl3 + LaN -> GaN + LaCl3
Formation energies (kcal/mol): GaCl3 -125; LaN -65; GaN -32; LaCl3 -257.
ΔE = 1×(-32) + 1×(-257) − 1×(-125) − 1×(-65) = -99 ± 5 kcal/mol

3 SrBr2 + Y2Te3 -> 3 SrTe + 2 YBr3
Formation energies (kcal/mol): SrBr2 -169.7; Y2Te3 -194.0; SrTe -93.2; YBr3 -199.3.
ΔE = 3×(-93.2) + 2×(-199.3) − 3×(-169.7) − 1×(-194.0) ≈ 25 ± 10 kcal/mol

2 LiBr + Rb2O -> Li2O + 2 RbBr
Formation energies (kcal/mol): LiBr -82.4; Rb2O -77.4; Li2O -143.6; RbBr -92.9.
ΔE = 1×(-143.6) + 2×(-92.9) − 2×(-82.4) − 1×(-77.4) ≈ -87 ± 3 kcal/mol

3 MgF2 + Sr3N2 -> Mg3N2 + 3 SrF2
Formation energies (kcal/mol): MgF2 -269.4; Sr3N2 -68.3; Mg3N2 -104.6; SrF2 -294.4.
ΔE = 1×(-104.6) + 3×(-294.4) − 3×(-269.4) − 1×(-68.3) ≈ -111 ± 11 kcal/mol

AlBr3 + NdN -> AlN + NdBr3
Formation energies (kcal/mol): AlBr3 -118.9; NdN -72.8; AlN -75.2; NdBr3 -201.2.
ΔE = 1×(-75.2) + 1×(-201.2) − 1×(-118.9) − 1×(-72.8) ≈ -85 ± 5 kcal/mol

3 BaSe + 2 GaI3 -> 3 BaI2 + Ga2Se3
Formation energies (kcal/mol): BaSe -110.4; GaI3 -53.7; BaI2 -145.8; Ga2Se3 -85.6.
ΔE = 3×(-145.8) + 1×(-85.6) − 3×(-110.4) − 2×(-53.7) ≈ -84 ± 10 kcal/mol